# IrS2 polymorphs (calculated, from a machine-learned potential, ±1.9 kJ/mol)

1) Pa-3, 45.8 Å³ per formula unit, relative energy 30.7 kJ/mol; a = 5.679 Å
   Ir (0.000, 0.000, 0.500): 6 S at 2.34 Å
   S (0.633, 0.367, 0.867): 3 Ir at 2.34 Å
2) Pnma, 49.2 Å³ per formula unit, relative energy 0.0 kJ/mol; a = 19.687 Å, b = 3.565 Å, c = 5.607 Å
   Ir (0.804, 0.750, 0.442): 6 S at 2.29–2.38 Å
   Ir (0.577, 0.750, 0.425): 6 S at 2.33–2.39 Å
   S (0.492, 0.750, 0.726): 3 Ir at 2.38 Å
   S (0.265, 0.750, 0.674): 1 S at 2.26 Å, 3 Ir at 2.29–2.33 Å
   S (0.358, 0.750, 0.439): 1 S at 2.26 Å, 3 Ir at 2.33–2.38 Å
   S (0.623, 0.750, 0.042): 3 Ir at 2.33–2.36 Å